Crystal structures (computed, ±0.05 eV/atom)

### K2CrO4
Space group P2_1/c (No. 14), 28 atoms in the conventional cell
Cell: a = 5.860 Å, b = 7.602 Å, c = 11.671 Å, β = 118.35 °
K ×4 at 0.8228 0.3373 0.0833
K ×4 at 0.5372 0.4890 0.3021
Cr ×4 at 0.8334 0.7715 0.0792
O ×4 at 0.8113 0.9870 0.0792
O ×4 at 0.6722 0.6847 0.1490
O ×4 at 0.7058 0.8036 0.4282
O ×4 at 0.8600 0.2106 0.3409
Volume 114.4 Å³ per formula unit, formation energy -2.068 eV/atom

### Mn2CoGe
Space group F-43m (No. 216), 16 atoms in the conventional cell
Cell: a = 5.771 Å
Mn ×4 at 0.7500 0.7500 0.7500
Mn ×4 at 0.5000 0.5000 0.5000
Co ×4 at 0.7500 0.7500 0.2500
Ge ×4 at 0.0000 0.0000 0.0000
Volume 48.1 Å³ per formula unit, formation energy -0.179 eV/atom
Same arrangement of atoms: Li2AuSn, Li2IrSn, Mg2WPb, Li2AgSb